Relaxed crystal structure (calculated, machine-learned potential, ±0.03 eV/atom)

### Ba3LaInW2O12
Space group R3m (No. 160), 57 atoms in the conventional cell
Cell: a = 5.694 Å, c = 27.360 Å
Ba ×3 at 0.3333 0.6667 0.9563; neighbours 12 O at 2.81–2.93 Å
Ba ×3 at 0.0000 0.0000 0.7096; neighbours 12 O at 2.79–2.89 Å
Ba ×3 at 0.0000 0.0000 0.8696; neighbours 12 O at 2.74–2.88 Å
La ×3 at 0.3333 0.6667 0.8027; neighbours 12 O at 2.58–2.98 Å
In ×3 at 0.0000 0.0000 0.9995; neighbours 6 O at 2.12 Å
W ×3 at 0.6667 0.3333 0.7570; neighbours 6 O at 1.84–2.00 Å
W ×3 at 0.6667 0.3333 0.9089; neighbours 6 O at 1.87–1.98 Å
O ×9 at 0.5051 0.4949 0.7130; neighbours 1 W at 2.00 Å, 1 In at 2.12 Å, 3 Ba at 2.85–2.93 Å, 1 La at 2.98 Å
O ×9 at 0.8288 0.6576 0.7906; neighbours 1 W at 1.84 Å, 2 Ba at 2.74–2.79 Å, 2 La at 2.87 Å
O ×9 at 0.5038 0.4962 0.8741; neighbours 1 W at 1.87 Å, 1 La at 2.58 Å, 3 Ba at 2.81–2.85 Å
O ×9 at 0.8245 0.6490 0.9539; neighbours 1 W at 1.98 Å, 1 In at 2.13 Å, 4 Ba at 2.85–2.89 Å
Volume 256.1 Å³ per formula unit, formation energy -2.861 eV/atom

* * *

Relaxed crystal structure (±0.03 eV per atom)

### Rb2CoS2O14
Space group P2_1 (No. 4), 38 atoms in the conventional cell
Cell: a = 5.660 Å, b = 11.977 Å, c = 9.198 Å, β = 100.07 °
Rb ×2 at 0.2787 0.6430 0.9029
Rb ×2 at 0.6553 0.3567 0.6183
Co ×2 at 0.9854 0.5015 0.2622
S ×2 at 0.2115 0.3355 0.8567
S ×2 at 0.7255 0.6616 0.6630
O ×2 at 0.0067 0.2687 0.8749
O ×2 at 0.9382 0.7244 0.6506
O ×2 at 0.2443 0.0865 0.2116
O ×2 at 0.8316 0.9073 0.2719
O ×2 at 0.9049 0.3892 0.1358
O ×2 at 0.0625 0.6166 0.3841
O ×2 at 0.3118 0.3996 0.9946
O ×2 at 0.6236 0.6026 0.5215
O ×2 at 0.7468 0.0576 0.7862
O ×2 at 0.2817 0.9475 0.6890
O ×2 at 0.2170 0.4433 0.3965
O ×2 at 0.7514 0.5558 0.1242
O ×2 at 0.4355 0.2680 0.8608
O ×2 at 0.5085 0.7346 0.6584
Volume 306.9 Å³ per formula unit, formation energy -11.72 eV per formula unit